Relaxed crystal structure (computed, machine-learned potential, ±0.03 eV per atom)

### LiBiP4O12
Space group C222_1 (No. 20), 144 atoms in the conventional cell
Cell: a = 10.252 Å, b = 11.555 Å, c = 17.446 Å
Li ×8 at 0.8514 0.0435 0.1475; neighbours 3 O at 1.89–2.00 Å
Bi ×8 at 0.7848 0.7884 0.1387; neighbours 7 O at 2.23–2.52 Å
P ×8 at 0.4489 0.7636 0.5123; neighbours 4 O at 1.48–1.59 Å
P ×4 at 0.3390 0.0000 0.5000; neighbours 4 O at 1.49–1.58 Å
P ×8 at 0.6793 0.9959 0.6947; neighbours 4 O at 1.48–1.60 Å
P ×8 at 0.3892 0.6441 0.6569; neighbours 4 O at 1.47–1.60 Å
P ×4 at 0.5000 0.1720 0.7500; neighbours 4 O at 1.48–1.59 Å
O ×8 at 0.6457 0.7085 0.7732; neighbours 1 P at 1.47 Å, 1 Bi at 2.45 Å
O ×8 at 0.3990 0.2426 0.7112; neighbours 1 P at 1.48 Å, 1 Bi at 2.30 Å
O ×8 at 0.4815 0.5849 0.8501; neighbours 1 P at 1.50 Å, 1 Li at 2.00 Å, 1 Bi at 2.50 Å
O ×8 at 0.6319 0.1124 0.3428; neighbours 1 P at 1.49 Å, 1 Bi at 2.23 Å
O ×8 at 0.2678 0.0065 0.2734; neighbours 1 P at 1.48 Å, 1 Li at 1.89 Å
O ×8 at 0.4412 0.0993 0.4844; neighbours 2 P at 1.58 Å
O ×8 at 0.5609 0.0859 0.6884; neighbours 2 P at 1.59 Å
O ×8 at 0.2624 0.9758 0.4292; neighbours 1 P at 1.49 Å, 1 Li at 1.94 Å, 1 Bi at 2.52 Å
O ×8 at 0.7815 0.9507 0.3635; neighbours 2 P at 1.58 Å
O ×8 at 0.5879 0.2695 0.4788; neighbours 1 P at 1.48 Å, 1 Bi at 2.44 Å
O ×8 at 0.6241 0.7208 0.0558; neighbours 1 P at 1.49 Å, 1 Bi at 2.33 Å
O ×8 at 0.3688 0.7311 0.5873; neighbours 2 P at 1.59 Å
Volume 258.3 Å³ per formula unit, formation energy -41.15 eV per formula unit